Crystal structures (computed, ±0.7 kcal/mol per atom)

### Cs2RbSbI6
Space group Fm-3m (No. 225), 40 atoms in the conventional cell
Cell: a = 12.625 Å
Cs ×8; neighbours 12 I at 4.47 Å
Rb ×4; neighbours 6 I at 3.35 Å
Sb ×4; neighbours 6 I at 2.97 Å
I ×24; neighbours 1 Sb at 2.97 Å, 1 Rb at 3.35 Å, 4 Cs at 4.47 Å
Volume 503.1 Å³ per formula unit, formation energy -262 kcal/mol
Same arrangement of atoms: K2NiHgF6, K2NaInF6, K2NaAlCl6, Cs2NaSbBr6

---

### Na2Ca2Zr6Si3S9O48
Space group P1 (No. 1), 210 atoms in the conventional cell
Cell: a = 8.874 Å, b = 15.374 Å, c = 23.212 Å, α = 90.05 °, β = 90.08 °, γ = 90.06 °
Na: neighbours 5 to 6 O at 2.22–2.72 Å
Ca: neighbours 6 O at 2.12–2.45 Å
Zr: neighbours 6 O at 1.87–2.26 Å
Si: neighbours 4 O at 1.56–1.67 Å
S: neighbours 4 O at 1.43–1.50 Å
O: neighbours 0 to 1 Si at 1.56–1.67 Å, 0 to 1 Ca at 2.12–2.45 Å, 0 to 1 Na at 2.22–2.72 Å, 0 to 1 Zr at 1.87–2.26 Å, 0 to 1 S at 1.43–1.50 Å
Volume 1055.6 Å³ per formula unit, formation energy -4037 kcal/mol